# Crystal structures of Li5Fe4P8O28 (calculated, machine-learned potential, ±7 meV/atom)

A) P1, 490.7 Å³ per formula unit, energy above the lowest 0 meV/atom; a = 9.573 Å, b = 9.650 Å, c = 10.824 Å, α = 90.1 °, β = 101.0 °, γ = 90.1 °
   Li: 4 to 5 O at 1.79–2.40 Å
   Fe: 5 to 6 O at 1.89–2.47 Å
   P: 4 O at 1.47–1.60 Å
   O: 1 to 2 P at 1.47–1.60 Å, 0 to 2 Li at 1.79–2.40 Å, 0 to 2 Fe at 1.89–2.47 Å

B) P1, 490.2 Å³ per formula unit, energy above the lowest 10 meV/atom; a = 9.561 Å, b = 9.580 Å, c = 10.917 Å, α = 89.9 °, β = 78.7 °, γ = 89.7 °
   Li: 4 to 5 O at 1.78–2.33 Å
   Fe: 5 to 6 O at 1.88–2.41 Å
   P: 4 O at 1.46–1.61 Å
   O: 1 to 2 P at 1.46–1.61 Å, 0 to 2 Li at 1.78–2.33 Å, 0 to 2 Fe at 1.88–2.41 Å

C) P1, 491.3 Å³ per formula unit, energy above the lowest 10 meV/atom; a = 9.562 Å, b = 9.611 Å, c = 10.901 Å, α = 90.1 °, β = 101.2 °, γ = 90.6 °
   Li: 4 to 5 O at 1.73–2.46 Å
   Fe: 5 to 6 O at 1.84–2.44 Å
   P: 4 O at 1.45–1.63 Å
   O: 1 to 2 P at 1.45–1.63 Å, 0 to 2 Li at 1.73–2.46 Å, 0 to 2 Fe at 1.84–2.44 Å

* * *

# Crystal structures of Li5Fe8B8O24

A) P1, 452.2 Å³ per formula unit, energy above the lowest 6 meV/atom; a = 5.166 Å, b = 8.919 Å, c = 9.818 Å, α = 89.3 °, β = 88.6 °, γ = 89.6 °
   Li: 4 to 5 O at 1.87–2.47 Å
   Fe: 5 O at 1.85–2.22 Å
   B: 3 O at 1.35–1.40 Å
   O: 1 B at 1.35–1.40 Å, 1 to 2 Fe at 1.85–2.22 Å, 0 to 2 Li at 1.87–2.47 Å

B) P1, 456.7 Å³ per formula unit, energy above the lowest 4 meV/atom; a = 5.140 Å, b = 8.958 Å, c = 11.118 Å, α = 67.0 °, β = 76.9 °, γ = 89.9 °
   Li: 4 O at 1.85–2.08 Å
   Fe: 5 O at 1.85–2.25 Å
   B: 3 O at 1.35–1.41 Å
   O: 1 B at 1.35–1.41 Å, 0 to 2 Li at 1.85–2.08 Å, 1 to 2 Fe at 1.85–2.25 Å

C) P1, 458.2 Å³ per formula unit, energy above the lowest 0 meV/atom; a = 5.167 Å, b = 8.954 Å, c = 11.124 Å, α = 66.5 °, β = 77.1 °, γ = 89.8 °
   Li: 4 to 5 O at 1.87–2.47 Å
   Fe: 5 O at 1.86–2.19 Å
   B: 3 O at 1.35–1.42 Å
   O: 1 B at 1.35–1.42 Å, 0 to 2 Li at 1.87–2.47 Å, 1 to 2 Fe at 1.86–2.19 Å

D) P1, 454.1 Å³ per formula unit, energy above the lowest 4 meV/atom; a = 5.143 Å, b = 8.993 Å, c = 9.823 Å, α = 88.8 °, β = 88.8 °, γ = 89.2 °
   Li: 4 O at 1.85–2.11 Å
   Fe: 5 O at 1.87–2.22 Å
   B: 3 O at 1.34–1.41 Å
   O: 1 B at 1.34–1.41 Å, 0 to 2 Li at 1.85–2.11 Å, 1 to 2 Fe at 1.87–2.22 Å

E) P1, 454.2 Å³ per formula unit, energy above the lowest 11 meV/atom; a = 5.181 Å, b = 8.906 Å, c = 11.035 Å, α = 66.4 °, β = 77.6 °, γ = 89.6 °
   Li: 4 O at 1.86–2.14 Å
   Fe: 5 O at 1.85–2.24 Å
   B: 3 O at 1.34–1.41 Å
   O: 1 B at 1.34–1.41 Å, 1 to 2 Fe at 1.85–2.24 Å, 0 to 2 Li at 1.86–2.14 Å

F) P1, 461.0 Å³ per formula unit, energy above the lowest 1 meV/atom; a = 5.144 Å, b = 8.916 Å, c = 11.227 Å, α = 67.3 °, β = 76.9 °, γ = 89.5 °
   Li: 4 O at 1.84–2.18 Å
   Fe: 5 O at 1.87–2.35 Å
   B: 3 O at 1.34–1.41 Å
   O: 1 B at 1.34–1.41 Å, 0 to 2 Li at 1.84–2.18 Å, 1 to 2 Fe at 1.87–2.35 Å

* * *

# Crystal structures of Li5FeO3F

1) C2/m, 99.2 Å³ per formula unit, relative energy 0 meV/atom
   Li: 2 O at 1.92 Å, 2 F at 2.11 Å
   Li: 3 O at 1.90–1.93 Å, 1 F at 2.01 Å
   Li: 3 O at 1.90–1.94 Å, 1 F at 1.97 Å
   Fe: 4 O at 1.97–2.04 Å
   O: 4 Li at 1.93–1.94 Å, 2 Fe at 2.04 Å
   O: 5 Li at 1.90–1.92 Å, 1 Fe at 1.97 Å
   F: 6 Li at 1.97–2.11 Å
2) Ama2, 93.5 Å³ per formula unit, relative energy 46 meV/atom
   Li: 3 O at 1.87–1.92 Å
   Li: 1 F at 1.83 Å, 3 O at 1.93–1.97 Å
   Li: 2 F at 1.84 Å, 2 O at 1.99 Å
   Li: 4 O at 1.95–2.12 Å
   Fe: 3 O at 1.89–2.05 Å, 1 F at 2.24 Å
   O: 6 Li at 1.87–2.12 Å, 1 Fe at 2.05 Å
   O: 1 Fe at 1.89 Å, 5 Li at 1.92–2.08 Å
   F: 3 Li at 1.83 Å, 1 Fe at 2.24 Å